Isostructural J3Nd, J = Pm, Sm, Eu and Tb, P6_3/mmc (No. 194) (computed, machine-learned potential, ±0.05 eV/atom)

- Pm3Nd: a 7.223 Å, c 5.818 Å, volume per formula unit 131.4 Å³, energy of formation 0.017 eV/atom
- Sm3Nd: a 7.216 Å, c 5.791 Å, volume per formula unit 130.6 Å³, energy of formation 0.010 eV/atom
- Eu3Nd: a 7.837 Å, c 6.314 Å, volume per formula unit 167.9 Å³, energy of formation 0.107 eV/atom
- Tb3Nd: a 7.181 Å, c 5.727 Å, volume per formula unit 127.9 Å³, energy of formation 0.011 eV/atom


Isostructural Nd5J3, J = Ge, Sn and Pb, P6_3/mcm (No. 193) (±0.05 eV per atom)

| compound | a (Å) | c (Å) | formation energy (eV per formula unit) |
| --- | --- | --- | --- |
| Nd5Ge3 | 8.742 | 6.549 | -6.62 |
| Nd5Sn3 | 9.208 | 6.645 | -6.73 |
| Nd5Pb3 | 9.253 | 6.673 | -6.03 |


Nd polymorphs (±0.6 kJ/mol)

a) Fm-3m, 32.8 Å³ per formula unit, relative energy 1.0 kJ/mol; a = 5.082 Å
   Nd (0.000, 0.000, 0.000): 12 Nd at 3.59 Å
b) Im-3m, 33.5 Å³ per formula unit, relative energy 8.9 kJ/mol; a = 4.060 Å
   Nd (0.000, 0.000, 0.000): 14 Nd at 3.52–4.06 Å
c) P6_3/mmc, 32.8 Å³ per formula unit, relative energy 0.0 kJ/mol; a = 3.604 Å, c = 11.671 Å
   Nd (0.000, 0.000, 0.000): 12 Nd at 3.58–3.60 Å
   Nd (0.333, 0.667, 0.250): 12 Nd at 3.58–3.60 Å
d) R-3m, 32.9 Å³ per formula unit, relative energy 0.3 kJ/mol; a = 3.613 Å, c = 26.224 Å
   Nd (0.667, 0.333, 0.333): 12 Nd at 3.58–3.61 Å
   Nd (0.667, 0.333, 0.111): 12 Nd at 3.58–3.61 Å


Relaxed crystal structures (±0.05 eV per atom)

Nd2ZnSb4
Space group P-4m2 (No. 115), 7 atoms in the conventional cell
Cell: a = 4.303 Å, c = 10.059 Å
Nd ×2 at 0.0000 0.5000 0.7508
Zn ×1 at 0.0000 0.0000 0.5000
Sb ×2 at 0.0000 0.5000 0.3459
Sb ×1 at 0.0000 0.0000 0.0000
Sb ×1 at 0.5000 0.5000 0.0000
Volume 186.2 Å³ per formula unit, formation energy -6.34 eV per formula unit

---

NdScSi
Space group I4/mmm (No. 139), 12 atoms in the conventional cell
Cell: a = 4.268 Å, c = 15.708 Å
Nd ×4 at 0.5000 0.5000 0.1768
Sc ×4 at 0.5000 0.0000 0.0000
Si ×4 at 0.5000 0.5000 0.3775
Volume 71.5 Å³ per formula unit, formation energy -2.07 eV per formula unit

---

Nd2ScSi2
Space group P4/mbm (No. 127), 10 atoms in the conventional cell
Cell: a = 7.304 Å, c = 4.390 Å
Nd ×4 at 0.1769 0.6769 0.5000
Sc ×2 at 0.5000 0.5000 0.0000
Si ×4 at 0.8811 0.6189 0.0000
Volume 117.1 Å³ per formula unit, formation energy -3.97 eV per formula unit